# Relaxed crystal structures (computed, machine-learned potential, ±0.07 eV per atom)

KNaGdTaO5
Space group P4/nmm (No. 129), 18 atoms in the conventional cell, origin choice 2
Cell: a = 5.645 Å, c = 8.189 Å
K ×2 at 0.2500 0.7500 0.0000
Na ×2 at 0.2500 0.2500 0.2409
Gd ×2 at 0.2500 0.7500 0.5000
Ta ×2 at 0.7500 0.7500 0.2612
O ×2 at 0.7500 0.7500 0.0362
O ×8 at 0.5175 0.5175 0.3331
Volume 130.5 Å³ per formula unit, formation energy -27.07 eV per formula unit

CsSO4
Space group P2_1/c (No. 14), 24 atoms in the conventional cell
Cell: a = 8.038 Å, b = 7.818 Å, c = 8.024 Å, β = 119.29 °
Cs ×4 at 0.7626 0.3829 0.2555
S ×4 at 0.2330 0.3847 0.2475
O ×4 at 0.3262 0.4721 0.1479
O ×4 at 0.4097 0.2822 0.3734
O ×4 at 0.8157 0.4967 0.6457
O ×4 at 0.0766 0.2761 0.1217
Volume 109.9 Å³ per formula unit, formation energy -9.46 eV per formula unit

Ac2IrZn
Space group Fm-3m (No. 225), 16 atoms in the conventional cell
Cell: a = 7.510 Å
Ac ×8 at 0.7500 0.7500 0.7500
Zn ×4 at 0.0000 0.0000 0.0000
Ir ×4 at 0.5000 0.5000 0.5000
Volume 105.9 Å³ per formula unit, formation energy -1.24 eV per formula unit

Sc2CdGa
Space group P4/mmm (No. 123), 4 atoms in the conventional cell
Cell: a = 4.834 Å, c = 3.414 Å
Sc ×2 at 0.5000 0.0000 0.5000
Cd ×1 at 0.5000 0.5000 0.0000
Ga ×1 at 0.0000 0.0000 0.0000
Volume 79.8 Å³ per formula unit, formation energy -1.87 eV per formula unit